## Bond lengths by coordination number (computed)

bond  neighbours  average length, median (Å)  average length, middle 80% (Å)  crystals  example
Fe–N  3           1.84                        1.75–2.01                       36        Mg3FeN3
Ru–N  3           1.92                        1.85–2.05                       8         Na3RuN2
Os–N  3           1.85                        1.74–1.91                       5         Ba6Os2N6O

---

## Polymorphs of FeN (±7 meV/atom)

1) F-43m, 19.2 Å³ per formula unit, energy above the lowest 0 meV/atom; a = 4.251 Å
   Fe (0.500, 0.500, 0.500): 4 N at 1.84 Å
   N (0.750, 0.250, 0.250): 4 Fe at 1.84 Å

2) Pm-3m, 16.6 Å³ per formula unit, energy above the lowest 710 meV/atom; a = 2.553 Å
   Fe (0.500, 0.500, 0.500): 8 N at 2.21 Å, 6 Fe at 2.55 Å
   N (0.000, 0.000, 0.000): 8 Fe at 2.21 Å

3) Fm-3m, 18.0 Å³ per formula unit, energy above the lowest 130 meV/atom; a = 4.162 Å
   Fe (0.500, 0.000, 0.000): 6 N at 2.08 Å
   N (0.000, 0.000, 0.000): 6 Fe at 2.08 Å

---

## Polymorphs of Fe2N (±1.9 kJ/mol)

1) P2_12_12, 28.4 Å³ per formula unit, energy above the lowest 0.2 kJ/mol; a = 4.371 Å, b = 4.744 Å, c = 8.209 Å
   Fe (0.750, 0.667, 0.084): 3 N at 1.87–1.92 Å
   Fe (0.749, 0.169, 0.583): 3 N at 1.91–1.96 Å
   Fe (0.749, 0.165, 0.251): 3 N at 1.88–1.97 Å
   N (0.500, 0.500, 0.249): 6 Fe at 1.91–1.93 Å
   N (0.500, 0.000, 0.075): 6 Fe at 1.87–1.97 Å
   N (0.500, 0.500, 0.590): 6 Fe at 1.88–1.96 Å
2) P-3m1, 29.7 Å³ per formula unit, energy above the lowest 19.0 kJ/mol; a = 2.827 Å, c = 4.285 Å
   Fe (0.333, 0.667, 0.238): 3 N at 1.98 Å, 3 Fe at 2.61 Å
   N (0.000, 0.000, 0.500): 6 Fe at 1.98 Å
3) P-31m, 28.3 Å³ per formula unit, energy above the lowest 1.1 kJ/mol; a = 4.744 Å, c = 4.362 Å
   Fe (0.000, 0.669, 0.750): 3 N at 1.91 Å
   N (0.667, 0.333, 0.500): 6 Fe at 1.93 Å
   N (0.000, 0.000, 0.000): 6 Fe at 1.91 Å
4) Pbcn, 28.4 Å³ per formula unit, energy above the lowest 0.0 kJ/mol; a = 4.380 Å, b = 5.467 Å, c = 4.745 Å
   Fe (0.251, 0.126, 0.085): 3 N at 1.88–1.96 Å
   N (0.500, 0.135, 0.750): 6 Fe at 1.88–1.96 Å
5) R3m, 27.7 Å³ per formula unit, energy above the lowest 6.4 kJ/mol; a = 2.663 Å, c = 13.511 Å
   Fe (0.000, 0.000, 0.343): 3 N at 2.01 Å, 10 Fe at 2.46–2.66 Å
   Fe (0.667, 0.333, 0.494): 3 N at 1.93 Å, 10 Fe at 2.46–2.66 Å
   N (0.333, 0.667, 0.247): 6 Fe at 1.93–2.01 Å